Mixtures of solids and their lowest-energy products at 0 K (computed, from a machine-learned potential)

EuBr3 + HgBr2: no products of lower energy found
2 ReO2 + OsO2 -> Os + 2 ReO3   -0.39 ± 0.18 eV
3 Ta2O5 + 10 Al -> 6 Ta + 5 Al2O3   -22.88 ± 0.6 eV
3 FeI2 + 2 Er -> 3 Fe + 2 ErI3   -8.49 ± 0.2 eV
Na2O + Y2O3 -> 2 NaYO2   -1.03 ± 0.13 eV
SmF3 + ReF7: no products of lower energy found
NaBr + Th: no products of lower energy found
2 BI3 + 3 Mg -> 2 B + 3 MgI2   -10.60 ± 0.2 eV

Crystal structures of EuC2 (±7 meV/atom)

a) I4/mmm, 53.7 Å³ per formula unit, energy above the lowest 8 meV/atom; a = 4.004 Å, c = 6.697 Å
   Eu (0.000, 0.000, 0.000): 10 C at 2.72–2.90 Å, 12 Eu at 4.00–4.39 Å
   C (0.500, 0.500, 0.094): 1 C at 1.26 Å, 5 Eu at 2.72–2.90 Å

b) C2/c, 54.4 Å³ per formula unit, energy above the lowest 0 meV/atom; a = 6.897 Å, b = 4.345 Å, c = 7.574 Å, β = 106.6 °
   Eu (0.000, 0.174, 0.750): 10 C at 2.70–3.21 Å, 12 Eu at 4.08–4.73 Å
   C (0.218, 0.644, 0.942): 1 C at 1.26 Å, 5 Eu at 2.70–3.21 Å